Relaxed crystal structures (computed, from a machine-learned potential, ±0.7 kcal/mol per atom)

### Cs2BaP2O7
Space group P2_1/c (No. 14), 48 atoms in the conventional cell
Cell: a = 10.714 Å, b = 6.147 Å, c = 15.183 Å, β = 118.75 °
Cs ×4; neighbours 12 O at 3.07–3.93 Å
Cs ×4; neighbours 11 O at 3.06–3.54 Å
Ba ×4; neighbours 6 O at 2.62–2.71 Å
P ×4; neighbours 4 O at 1.51–1.63 Å
P ×4; neighbours 4 O at 1.52–1.63 Å
O ×4; neighbours 1 P at 1.52 Å, 1 Ba at 2.71 Å, 3 Cs at 3.07–3.18 Å
O ×4; neighbours 1 P at 1.52 Å, 1 Ba at 2.65 Å, 3 Cs at 3.10–3.32 Å
O ×4; neighbours 1 P at 1.52 Å, 1 Ba at 2.62 Å, 3 Cs at 3.06–3.51 Å
O ×4; neighbours 2 P at 1.63 Å, 4 Cs at 3.24–3.93 Å
O ×4; neighbours 1 P at 1.51 Å, 1 Ba at 2.63 Å, 3 Cs at 3.21–3.53 Å
O ×4; neighbours 1 P at 1.52 Å, 1 Ba at 2.63 Å, 3 Cs at 3.23–3.30 Å
O ×4; neighbours 1 P at 1.52 Å, 1 Ba at 2.62 Å, 4 Cs at 3.14–3.76 Å
Volume 219.2 Å³ per formula unit, formation energy -784 kcal/mol

### CsBaVS4
Space group Pnma (No. 62), 28 atoms in the conventional cell
Cell: a = 11.782 Å, b = 6.767 Å, c = 9.963 Å
Cs ×4; neighbours 11 S at 3.47–4.21 Å
Ba ×4; neighbours 9 S at 3.16–3.58 Å
V ×4; neighbours 4 S at 2.14–2.15 Å
S ×8; neighbours 1 V at 2.14 Å, 2 Ba at 3.19–3.31 Å, 3 Cs at 3.64–3.80 Å
S ×4; neighbours 1 V at 2.15 Å, 2 Ba at 3.18–3.58 Å, 3 Cs at 3.47–3.70 Å
S ×4; neighbours 1 V at 2.15 Å, 3 Ba at 3.16–3.50 Å, 2 Cs at 3.47–4.21 Å
Volume 198.6 Å³ per formula unit, formation energy -255 kcal/mol

### Ba2Cu2HgDyO7
Space group P4/mmm (No. 123), 13 atoms in the conventional cell
Cell: a = 3.835 Å, c = 12.432 Å
Ba ×2; neighbours 9 O at 2.55–2.96 Å
Dy ×1; neighbours 8 O at 2.38 Å
Cu ×2; neighbours 4 O at 1.93 Å
Hg ×1; neighbours 6 O at 2.06–2.71 Å
O ×2; neighbours 1 Hg at 2.06 Å, 4 Ba at 2.75 Å
O ×4; neighbours 2 Cu at 1.93 Å, 2 Dy at 2.38 Å, 2 Ba at 2.96 Å
O ×1; neighbours 2 Ba at 2.55 Å, 4 Hg at 2.71 Å
Volume 182.8 Å³ per formula unit, formation energy -603 kcal/mol

### Ba2MgCu4DyO8
Space group Pmm2 (No. 25), 16 atoms in the conventional cell
Cell: a = 3.907 Å, b = 3.907 Å, c = 15.270 Å
Ba ×1; neighbours 10 O at 2.76–3.09 Å
Ba ×1; neighbours 6 O at 2.64–2.85 Å
Dy ×1; neighbours 8 O at 2.30–2.56 Å
Mg ×1; neighbours 3 O at 1.86–1.99 Å
Cu ×1; neighbours 5 O at 1.98–2.17 Å
Cu ×1; neighbours 4 O at 1.95 Å
Cu ×1; neighbours 4 O at 1.87–1.96 Å
Cu ×1; neighbours 4 O at 1.88–2.17 Å
O ×1; neighbours 3 Cu at 1.88–1.96 Å, 2 Ba at 2.86 Å
O ×1; neighbours 1 Mg at 1.86 Å, 3 Cu at 1.94 Å
O ×1; neighbours 2 Cu at 1.98 Å, 2 Dy at 2.30 Å, 2 Ba at 3.09 Å
O ×1; neighbours 2 Cu at 1.95 Å, 2 Dy at 2.55 Å, 2 Ba at 2.66 Å
O ×1; neighbours 2 Cu at 1.98 Å, 2 Dy at 2.31 Å, 2 Ba at 3.08 Å
O ×1; neighbours 2 Cu at 1.95 Å, 2 Dy at 2.56 Å, 2 Ba at 2.64 Å
O ×1; neighbours 2 Cu at 1.87–2.17 Å, 4 Ba at 2.76 Å
O ×1; neighbours 2 Mg at 1.99 Å, 1 Cu at 2.17 Å, 2 Ba at 2.85 Å
Volume 233.1 Å³ per formula unit, formation energy -692 kcal/mol